## Lowest-energy products of mixtures of solids, 0 K (computed)

2 CrBr3 + 3 Cd -> 2 Cr + 3 CdBr2   -33 ± 5 kcal/mol
2 HgF2 + Zr -> 2 Hg + ZrF4   -245 ± 3 kcal/mol
TlI3 + GaI3 -> I2 + TlGaI4   -5 ± 4 kcal/mol
EuCl2 + ZrCl4: no products of lower energy found

---

UF6 + Ag → AgUF6
Formation energies (kcal/mol): UF6 -534; Ag 0; AgUF6 -562.
ΔE = 1×(-562) − 1×(-534) − 1×(0) = -28 ± 4 kcal/mol

NiS + ZnS: no products of lower energy found

RuO2 + Zr → Ru + ZrO2
Formation energies (kcal/mol): RuO2 -74; Zr 0; Ru 0; ZrO2 -263.
ΔE = 1×(0) + 1×(-263) − 1×(-74) − 1×(0) = -189 ± 1.8 kcal/mol

---

6 Tl2Te3 + 12 Tb2Te3 ⟶ Tb5Te9 + 7 TbTe3 + 12 TbTlTe2   -124 ± 30 kcal/mol
CaS + Pr: no products of lower energy found
HCl + MoCl6: no products of lower energy found
2 BiBr3 + 9 Pd ⟶ 2 Pd3Bi + 3 PdBr2   -10 ± 8 kcal/mol